Relaxed crystal structures (computed, from a machine-learned potential, ±5 kJ/mol per atom)

Sr3Co2Cl2O5
Space group I4/mmm (No. 139), 24 atoms in the conventional cell
Cell: a = 3.889 Å, c = 23.736 Å
Sr ×4 at 0.0000 0.0000 0.1565; neighbours 4 O at 2.52 Å, 5 Cl at 2.98–3.29 Å
Sr ×2 at 0.5000 0.5000 0.5000; neighbours 12 O at 2.75–2.88 Å
Co ×4 at 0.0000 0.0000 0.4216; neighbours 5 O at 1.86–1.96 Å
Cl ×4 at 0.5000 0.5000 0.2051; neighbours 5 Sr at 2.98–3.29 Å
O ×8 at 0.0000 0.5000 0.0892; neighbours 2 Co at 1.96 Å, 4 Sr at 2.52–2.88 Å
O ×2 at 0.0000 0.0000 0.5000; neighbours 2 Co at 1.86 Å, 4 Sr at 2.75 Å
Volume 179.5 Å³ per formula unit, formation energy −2671 kJ/mol

---

RbCuS3
Space group P1 (No. 1), 5 atoms in the conventional cell
Cell: a = 3.812 Å, b = 4.452 Å, c = 7.423 Å, α = 90.08 °, β = 95.48 °, γ = 91.74 °
Rb ×1 at 0.2934 0.0341 0.4991; neighbours 8 S at 3.24–3.71 Å
Cu ×1 at 0.2300 0.5750 0.1237; neighbours 4 S at 2.29 Å
S ×1 at 0.9055 0.8106 0.8906; neighbours 2 S at 1.97–2.50 Å, 1 Cu at 2.30 Å, 2 Rb at 3.52–3.71 Å
S ×1 at 0.7594 0.5216 0.2930; neighbours 2 Cu at 2.29 Å, 4 Rb at 3.24–3.38 Å
S ×1 at 0.4697 0.5587 0.8516; neighbours 2 S at 1.97–2.50 Å, 1 Cu at 2.30 Å, 2 Rb at 3.40–3.51 Å
Volume 125.3 Å³ per formula unit, formation energy −194 kJ/mol

---

Sm2CrFe16
Space group R3m (No. 160), 57 atoms in the conventional cell
Cell: a = 8.479 Å, c = 12.531 Å
Sm ×3 at 0.3333 0.6667 0.3259; neighbours 19 Fe at 2.99–3.28 Å, 4 Sm at 3.94–4.90 Å
Sm ×3 at 0.3333 0.6667 0.0113; neighbours 18 Fe at 2.99–3.31 Å, 1 Cr at 3.16 Å, 4 Sm at 3.94–4.90 Å
Cr ×3 at 0.3333 0.6667 0.7593; neighbours 13 Fe at 2.33–2.78 Å, 1 Sm at 3.16 Å
Fe ×18 at 0.9644 0.3331 0.3327; neighbours 10 Fe at 2.45–3.43 Å, 1 Cr at 2.78 Å, 2 Sm at 2.99 Å
Fe ×9 at 0.1670 0.3340 0.8335; neighbours 9 Fe at 2.44–2.62 Å, 1 Cr at 2.61 Å, 2 Sm at 3.28–3.31 Å
Fe ×9 at 0.6681 0.8340 0.1753; neighbours 8 Fe at 2.44–2.61 Å, 1 Cr at 2.65 Å, 3 Sm at 3.10–3.23 Å
Fe ×9 at 0.9979 0.4990 0.1583; neighbours 9 Fe at 2.44–2.64 Å, 3 Sm at 3.08–3.24 Å
Fe ×3 at 0.3333 0.6667 0.5732; neighbours 1 Cr at 2.33 Å, 12 Fe at 2.62–2.78 Å, 1 Sm at 3.10 Å
Volume 260.0 Å³ per formula unit, formation energy 72 kJ/mol

---

Li14Cu3Mn22Cr3O56
Space group P1 (No. 1), 98 atoms in the conventional cell
Cell: a = 5.712 Å, b = 5.775 Å, c = 33.267 Å, α = 90.57 °, β = 94.35 °, γ = 119.22 °
Li: neighbours 4 O at 1.88–2.07 Å
Mn: neighbours 6 O at 1.84–2.12 Å, 0 to 1 Mn at 2.81 Å
Cr: neighbours 6 O at 1.95–2.00 Å
Cu: neighbours 6 O at 1.94–2.34 Å
O: neighbours 1 to 3 Mn at 1.84–2.12 Å, 1 Li at 1.88–2.07 Å, 0 to 1 Cu at 1.94–2.34 Å, 0 to 1 Cr at 1.95–2.00 Å
Volume 953.6 Å³ per formula unit, formation energy −19164 kJ/mol

Relaxed crystal structures (±0.05 eV/atom)

### Sr2Ce2Ti5O15
Space group R-3m (No. 166), 72 atoms in the conventional cell
Cell: a = 5.462 Å, c = 33.401 Å
Sr ×6; neighbours 12 O at 2.68–2.76 Å
Ce ×6; neighbours 12 O at 2.70–2.73 Å
Ti ×6; neighbours 6 O at 1.89–1.98 Å
Ti ×6; neighbours 6 O at 1.89–1.97 Å
Ti ×3; neighbours 6 O at 1.93 Å
O ×18; neighbours 2 Ti at 1.93–1.98 Å, 1 Ce at 2.70 Å, 3 Sr at 2.73–2.76 Å
O ×18; neighbours 2 Ti at 1.89–1.97 Å, 1 Sr at 2.68 Å, 2 Ce at 2.73 Å
O ×9; neighbours 2 Ti at 1.89 Å, 2 Ce at 2.71 Å
Volume 287.7 Å³ per formula unit, formation energy -3.473 eV/atom

### CeSe2
Space group P1 (No. 1), 36 atoms in the conventional cell
Cell: a = 9.156 Å, b = 10.134 Å, c = 12.005 Å, α = 73.06 °, β = 82.44 °, γ = 67.17 °
Ce ×1; neighbours 8 Se at 2.90–3.17 Å
Ce ×1; neighbours 8 Se at 2.92–3.22 Å
Ce ×1; neighbours 7 Se at 2.90–3.21 Å
Ce ×1; neighbours 9 Se at 2.96–3.40 Å
Ce ×1; neighbours 8 Se at 2.91–3.66 Å
Ce ×1; neighbours 7 Se at 2.81–3.09 Å
Ce ×1; neighbours 9 Se at 2.97–4.00 Å
Ce ×1; neighbours 7 Se at 2.88–3.12 Å
Ce ×1; neighbours 9 Se at 2.93–3.45 Å
Ce ×1; neighbours 9 Se at 2.91–4.01 Å
Ce ×1; neighbours 10 Se at 2.98–4.01 Å
Ce ×1; neighbours 9 Se at 2.98–3.39 Å
Se ×1; neighbours 1 Se at 2.41 Å, 4 Ce at 2.94–3.14 Å
Se ×1; neighbours 1 Se at 2.43 Å, 3 Ce at 2.98–3.21 Å
Se ×1; neighbours 4 Ce at 2.90–3.14 Å
Se ×1; neighbours 4 Ce at 2.81–3.40 Å
Se ×1; neighbours 5 Ce at 2.93–3.18 Å
Se ×1; neighbours 1 Se at 2.36 Å, 3 Ce at 2.98–3.29 Å
Se ×1; neighbours 5 Ce at 2.94–4.01 Å
Se ×1; neighbours 1 Se at 2.37 Å, 4 Ce at 2.95–3.20 Å
Se ×1; neighbours 1 Se at 2.36 Å, 3 Ce at 2.93–3.07 Å
Se ×1; neighbours 5 Ce at 2.88–4.00 Å
Se ×1; neighbours 1 Se at 2.40 Å, 4 Ce at 3.03–3.27 Å
Se ×1; neighbours 5 Ce at 2.91–3.39 Å
Se ×1; neighbours 5 Ce at 2.92–3.17 Å
Se ×1; neighbours 3 Ce at 2.90–2.97 Å
Se ×1; neighbours 1 Se at 2.40 Å, 4 Ce at 2.97–3.92 Å
Se ×1; neighbours 1 Se at 2.37 Å, 3 Ce at 3.05–3.22 Å
Se ×1; neighbours 2 Se at 2.46–2.79 Å, 5 Ce at 2.97–4.01 Å
Se ×1; neighbours 6 Ce at 2.91–3.77 Å
Se ×1; neighbours 1 Se at 2.79 Å, 4 Ce at 2.91–3.13 Å
Se ×1; neighbours 1 Se at 2.46 Å, 5 Ce at 3.09–3.20 Å
Se ×1; neighbours 1 Se at 2.43 Å, 3 Ce at 2.96–3.17 Å
Se ×1; neighbours 1 Se at 2.41 Å, 4 Ce at 3.12–3.90 Å
Se ×1; neighbours 5 Ce at 2.91–3.83 Å
Se ×1; neighbours 4 Ce at 2.95–3.02 Å
Volume 81.8 Å³ per formula unit, formation energy -1.740 eV/atom

### RbKHg2
Space group I4/mmm (No. 139), 8 atoms in the conventional cell
Cell: a = 5.969 Å, c = 8.319 Å
K ×2; neighbours 8 Hg at 3.64 Å, 6 Rb at 4.16–4.22 Å
Rb ×2; neighbours 8 Hg at 3.64 Å, 6 K at 4.16–4.22 Å
Hg ×4; neighbours 4 Rb at 3.64 Å, 4 K at 3.64 Å
Volume 148.2 Å³ per formula unit, formation energy -0.138 eV/atom

### KCaEuFeO6
Space group F-43m (No. 216), 40 atoms in the conventional cell
Cell: a = 8.082 Å
K ×4; neighbours 12 O at 2.86 Å
Ca ×4; neighbours 12 O at 2.86 Å
Eu ×4; neighbours 6 O at 2.21 Å
Fe ×4; neighbours 6 O at 1.83 Å
O ×24; neighbours 1 Fe at 1.83 Å, 1 Eu at 2.21 Å, 2 K at 2.86 Å, 2 Ca at 2.86 Å
Volume 132.0 Å³ per formula unit, formation energy -2.003 eV/atom